Relaxed crystal structures (computed, machine-learned potential, ±0.03 eV per atom)

### Mn6OF11
Space group P2_1 (No. 4), 36 atoms in the conventional cell
Cell: a = 4.865 Å, b = 15.917 Å, c = 5.740 Å, β = 90.54 °
Mn ×2 at 0.2383 0.4146 0.5754; neighbours 6 F at 2.06–2.20 Å
Mn ×2 at 0.2231 0.2477 0.9163; neighbours 6 F at 2.06–2.16 Å
Mn ×2 at 0.2288 0.0867 0.5531; neighbours 1 O at 2.03 Å, 5 F at 2.08–2.44 Å
Mn ×2 at 0.2560 0.7461 0.5927; neighbours 5 F at 2.07–2.20 Å, 1 O at 2.08 Å
Mn ×2 at 0.2400 0.5861 0.8992; neighbours 1 O at 1.78 Å, 5 F at 1.96–2.10 Å
Mn ×2 at 0.2737 0.9205 0.9246; neighbours 6 F at 2.06–2.15 Å
O ×2 at 0.0422 0.6373 0.6798; neighbours 3 Mn at 1.78–2.08 Å
F ×2 at 0.9960 0.3081 0.6423; neighbours 3 Mn at 2.07–2.14 Å
F ×2 at 0.0475 0.9723 0.6401; neighbours 3 Mn at 2.07–2.13 Å
F ×2 at 0.9944 0.1363 0.8438; neighbours 3 Mn at 2.04–2.18 Å
F ×2 at 0.0221 0.4771 0.8626; neighbours 3 Mn at 2.04–2.20 Å
F ×2 at 0.0378 0.8111 0.8645; neighbours 3 Mn at 2.06–2.16 Å
F ×2 at 0.5244 0.0242 0.3531; neighbours 3 Mn at 2.10–2.13 Å
F ×2 at 0.5032 0.3577 0.3466; neighbours 3 Mn at 2.06–2.16 Å
F ×2 at 0.4909 0.5332 0.1258; neighbours 3 Mn at 1.96–2.44 Å
F ×2 at 0.5078 0.1871 0.1230; neighbours 3 Mn at 2.03–2.20 Å
F ×2 at 0.5390 0.8581 0.1463; neighbours 3 Mn at 2.06–2.14 Å
F ×2 at 0.5530 0.6960 0.3728; neighbours 3 Mn at 2.08–2.16 Å
Volume 222.2 Å³ per formula unit, formation energy −51.36 eV per formula unit

### MgMo2O4
Space group P1 (No. 1), 28 atoms in the conventional cell
Cell: a = 4.964 Å, b = 5.617 Å, c = 11.050 Å, α = 75.99 °, β = 89.63 °, γ = 89.47 °
Mg ×1 at 0.4373 0.0867 0.9964; neighbours 6 O at 1.98–2.24 Å
Mg ×1 at 0.5931 0.5914 0.5061; neighbours 6 O at 1.98–2.24 Å
Mg ×1 at 0.0611 0.9260 0.5005; neighbours 6 O at 1.98–2.27 Å
Mg ×1 at 0.9077 0.4141 0.0110; neighbours 6 O at 2.00–2.25 Å
Mo ×1 at 0.9484 0.4852 0.7485; neighbours 6 O at 2.05–2.15 Å, 3 Mo at 2.47–2.62 Å
Mo ×1 at 0.1240 0.5108 0.2522; neighbours 6 O at 2.05–2.17 Å, 3 Mo at 2.58–2.61 Å
Mo ×1 at 0.9498 0.0156 0.7562; neighbours 6 O at 2.05–2.21 Å, 3 Mo at 2.59–2.64 Å
Mo ×1 at 0.1114 0.9770 0.2436; neighbours 6 O at 2.05–2.22 Å, 3 Mo at 2.50–2.61 Å
Mo ×1 at 0.3840 0.2724 0.7423; neighbours 6 O at 2.06–2.11 Å, 3 Mo at 2.47–2.64 Å
Mo ×1 at 0.5572 0.7649 0.2474; neighbours 6 O at 2.05–2.16 Å, 3 Mo at 2.50–2.62 Å
Mo ×1 at 0.3801 0.7365 0.7524; neighbours 6 O at 2.06–2.23 Å, 3 Mo at 2.58–2.64 Å
Mo ×1 at 0.5462 0.2275 0.2559; neighbours 6 O at 2.07–2.13 Å, 3 Mo at 2.61 Å
O ×1 at 0.2429 0.5813 0.6099; neighbours 2 Mg at 2.07–2.21 Å, 3 Mo at 2.09 Å
O ×1 at 0.4392 0.4466 0.3750; neighbours 1 Mg at 1.98 Å, 3 Mo at 2.05–2.08 Å
O ×1 at 0.5719 0.9628 0.8494; neighbours 1 Mg at 2.02 Å, 3 Mo at 2.07–2.12 Å
O ×1 at 0.7486 0.0700 0.1252; neighbours 2 Mg at 2.09–2.19 Å, 3 Mo at 2.11–2.22 Å
O ×1 at 0.5996 0.4274 0.8682; neighbours 3 Mo at 2.11–2.18 Å, 2 Mg at 2.19–2.24 Å
O ×1 at 0.7568 0.5376 0.1537; neighbours 1 Mg at 2.01 Å, 3 Mo at 2.07–2.11 Å
O ×1 at 0.2521 0.0610 0.6259; neighbours 1 Mg at 1.98 Å, 3 Mo at 2.05–2.11 Å
O ×1 at 0.3961 0.9194 0.3861; neighbours 3 Mo at 2.09–2.10 Å, 2 Mg at 2.09–2.22 Å
O ×1 at 0.1012 0.1979 0.8868; neighbours 2 Mg at 2.07–2.25 Å, 3 Mo at 2.08–2.11 Å
O ×1 at 0.2649 0.8052 0.1138; neighbours 1 Mg at 1.98 Å, 3 Mo at 2.05–2.08 Å
O ×1 at 0.7578 0.7962 0.6397; neighbours 3 Mo at 2.09–2.23 Å, 2 Mg at 2.15–2.24 Å
O ×1 at 0.9232 0.1896 0.3502; neighbours 1 Mg at 2.06 Å, 3 Mo at 2.08–2.13 Å
O ×1 at 0.7389 0.3104 0.6364; neighbours 1 Mg at 1.99 Å, 3 Mo at 2.05–2.12 Å
O ×1 at 0.9024 0.7041 0.3697; neighbours 3 Mo at 2.08–2.17 Å, 2 Mg at 2.13–2.27 Å
O ×1 at 0.0607 0.6836 0.8762; neighbours 1 Mg at 2.00 Å, 3 Mo at 2.06–2.08 Å
O ×1 at 0.2433 0.2988 0.1214; neighbours 2 Mg at 2.08–2.24 Å, 3 Mo at 2.09–2.16 Å
Volume 74.7 Å³ per formula unit, formation energy −15.30 eV per formula unit

### Na5In2Hf2SiP5O24
Space group P1 (No. 1), 117 atoms in the conventional cell
Cell: a = 8.928 Å, b = 8.936 Å, c = 22.108 Å, α = 89.97 °, β = 89.92 °, γ = 60.08 °
Na: neighbours 6 to 8 O at 2.31–3.05 Å
Hf: neighbours 6 O at 1.96–2.19 Å
In: neighbours 6 O at 2.04–2.22 Å
Si: neighbours 4 O at 1.60–1.64 Å
P: neighbours 4 O at 1.50–1.57 Å
O: neighbours 0 to 1 P at 1.50–1.57 Å, 0 to 1 In at 2.04–2.22 Å, 0 to 3 Na at 2.31–3.05 Å, 0 to 1 Hf at 1.96–2.19 Å, 0 to 1 Si at 1.60–1.64 Å
Volume 509.6 Å³ per formula unit, formation energy −107.40 eV per formula unit